Crystal structures (computed, machine-learned potential, ±0.05 eV/atom)

Cs2TlPdF6
Space group I4/mmm (No. 139), 20 atoms in the conventional cell
Cell: a = 6.424 Å, c = 9.452 Å
Cs ×4 at 0.0000 0.5000 0.7500; neighbours 12 F at 3.22–3.29 Å
Tl ×2 at 0.0000 0.0000 0.5000; neighbours 6 F at 2.56–2.59 Å
Pd ×2 at 0.0000 0.0000 0.0000; neighbours 6 F at 1.95–2.16 Å
F ×8 at 0.7148 0.7148 0.5000; neighbours 1 Pd at 1.95 Å, 1 Tl at 2.59 Å, 4 Cs at 3.29 Å
F ×4 at 0.5000 0.5000 0.7290; neighbours 1 Pd at 2.16 Å, 1 Tl at 2.56 Å, 4 Cs at 3.22 Å
Volume 195.0 Å³ per formula unit, formation energy -2.150 eV/atom
Same arrangement of atoms: Rb2NaRuF6, RbK2RuF6, K2NaPdF6, Cs2TlNbF6

---

Pb2ScVO6
Space group Fm-3m (No. 225), 40 atoms in the conventional cell
Cell: a = 7.886 Å
Sc ×4 at 0.5000 0.0000 0.5000; neighbours 6 O at 2.07 Å
V ×4 at 0.5000 0.0000 0.0000; neighbours 6 O at 1.87 Å
Pb ×8 at 0.7500 0.2500 0.7500; neighbours 12 O at 2.79 Å
O ×24 at 0.7624 0.5000 0.0000; neighbours 1 V at 1.87 Å, 1 Sc at 2.07 Å, 4 Pb at 2.79 Å
Volume 122.6 Å³ per formula unit, formation energy -2.246 eV/atom
Same arrangement of atoms: Cs2AgSbBr6, K2NaNdI6, Ca2TiSiO6, Cs2CuMoBr6

---

NiTmO3
Space group P2_1/c (No. 14), 20 atoms in the conventional cell
Cell: a = 5.114 Å, b = 5.503 Å, c = 8.925 Å, β = 124.74 °
Tm ×4 at 0.2276 0.5783 0.2496; neighbours 9 O at 2.20–3.07 Å
Ni ×2 at 0.0000 0.5000 0.5000; neighbours 6 O at 1.98–2.04 Å
Ni ×2 at 0.5000 0.5000 0.0000; neighbours 6 O at 1.88–1.91 Å
O ×4 at 0.3672 0.9638 0.2572; neighbours 2 Ni at 1.88–1.98 Å, 3 Tm at 2.20–3.07 Å
O ×4 at 0.1446 0.8139 0.4476; neighbours 2 Ni at 1.90–2.04 Å, 3 Tm at 2.24–2.55 Å
O ×4 at 0.7357 0.7041 0.5562; neighbours 2 Ni at 1.91–2.03 Å, 3 Tm at 2.25–2.57 Å
Volume 51.6 Å³ per formula unit, formation energy -2.546 eV/atom

---

YBi2BrO4
Space group P4/mmm (No. 123), 8 atoms in the conventional cell
Cell: a = 3.852 Å, c = 9.091 Å
Y ×1 at 0.0000 0.0000 0.0000; neighbours 8 O at 2.36 Å
Bi ×2 at 0.5000 0.5000 0.7279; neighbours 4 O at 2.22 Å, 4 Br at 3.42 Å
Br ×1 at 0.0000 0.0000 0.5000; neighbours 8 Bi at 3.42 Å
O ×4 at 0.5000 0.0000 0.8492; neighbours 2 Bi at 2.22 Å, 2 Y at 2.36 Å
Volume 134.9 Å³ per formula unit, formation energy -2.149 eV/atom
Same arrangement of atoms: TbBi2ClO4, DyBi2BrO4, TmBi2ClO4, SmBi2ClO4

---

PbCrN2
Space group P4/nmm (No. 129), 8 atoms in the conventional cell, origin choice 2
Cell: a = 3.594 Å, c = 9.115 Å
Cr ×2 at 0.7500 0.7500 0.5800; neighbours 5 N at 1.69–1.94 Å
Pb ×2 at 0.7500 0.7500 0.1412; neighbours 4 N at 2.68 Å
N ×2 at 0.7500 0.2500 0.5000; neighbours 4 Cr at 1.94 Å
N ×2 at 0.7500 0.7500 0.7652; neighbours 1 Cr at 1.69 Å, 4 Pb at 2.68 Å
Volume 58.9 Å³ per formula unit, formation energy 0.208 eV/atom

---

Ge2N2O
Space group Imm2 (No. 44), 10 atoms in the conventional cell
Cell: a = 3.058 Å, b = 9.182 Å, c = 4.849 Å
Ge ×4 at 0.5000 0.6754 0.7499; neighbours 1 O at 1.75 Å, 3 N at 1.82–1.84 Å
N ×4 at 0.0000 0.7050 0.9461; neighbours 3 Ge at 1.82–1.84 Å
O ×2 at 0.0000 0.0000 0.1086; neighbours 2 Ge at 1.75 Å
Volume 68.1 Å³ per formula unit, formation energy -0.675 eV/atom

---

Sr7PtN6
Space group C2/c (No. 15), 56 atoms in the conventional cell
Cell: a = 17.860 Å, b = 6.683 Å, c = 12.501 Å, β = 133.83 °
Sr ×8 at 0.7490 0.5177 0.9533; neighbours 4 N at 2.55–2.72 Å
Sr ×8 at 0.6180 0.8886 0.1477; neighbours 5 N at 2.48–2.88 Å
Sr ×8 at 0.6204 0.6142 0.5875; neighbours 5 N at 2.51–2.86 Å
Sr ×4 at 0.5000 0.2276 0.2500; neighbours 4 N at 2.56–2.82 Å
Pt ×4 at 0.5000 0.7273 0.2500; neighbours 4 N at 1.97–2.15 Å
N ×8 at 0.4435 0.9345 0.0759; neighbours 1 Pt at 2.15 Å, 5 Sr at 2.48–2.71 Å
N ×8 at 0.4438 0.5690 0.3138; neighbours 1 Pt at 1.97 Å, 5 Sr at 2.51–2.82 Å
N ×8 at 0.7476 0.1493 0.3520; neighbours 6 Sr at 2.55–2.88 Å
Volume 269.1 Å³ per formula unit, formation energy -0.419 eV/atom

---

PdPtIn2
Space group Cm (No. 8), 8 atoms in the conventional cell
Cell: a = 9.695 Å, b = 3.337 Å, c = 4.425 Å, β = 106.19 °
In ×2 at 0.7565 0.5000 0.8094; neighbours 3 Pd at 2.74–2.79 Å, 4 Pt at 2.77 Å, 6 In at 3.07–3.34 Å
In ×2 at 0.9925 0.5000 0.4394; neighbours 3 Pt at 2.75–2.78 Å, 4 Pd at 2.77 Å, 6 In at 3.07–3.34 Å
Pd ×2 at 0.9971 0.0000 0.9424; neighbours 7 In at 2.74–2.79 Å, 4 Pt at 3.06–3.21 Å, 2 Pd at 3.34 Å
Pt ×2 at 0.7540 0.0000 0.3087; neighbours 7 In at 2.75–2.78 Å, 4 Pd at 3.06–3.21 Å, 2 Pt at 3.34 Å
Volume 68.7 Å³ per formula unit, formation energy -0.558 eV/atom